Mixtures of solids and their lowest-energy products at 0 K (computed)

GaBr3 + RhBr3: no products of lower energy found
LiF + ErF3: no products of lower energy found
PtF4 + ThF4: no products of lower energy found
FeS + In2S3 ⟶ In2FeS4   -4 ± 15 kJ/mol
WBr4 + CuBr2: no products of lower energy found
DyN + U: no products of lower energy found
EuSe + 3 P2Se5 ⟶ 8 Se + 5 PSe + EuPSe3   -96 ± 90 kJ/mol
MnF2 + TaF5: no products of lower energy found
4 PCl5 + 5 Th ⟶ 4 P + 5 ThCl4   -4257 ± 60 kJ/mol
VF5 + ErF3: no products of lower energy found